# Solid-state reactions, energies at 0 K (computed, from a machine-learned potential)

3 SrBr2 + 2 GaCl3 -> 3 SrCl2 + 2 GaBr3   -0.88 ± 0.12 eV
2 BaBr2 + HfI4 -> 2 BaI2 + HfBr4   0.64 ± 0.08 eV
3 BaF2 + 2 NdBr3 -> 3 BaBr2 + 2 NdF3   -3.27 ± 0.12 eV
Na2O + BeS -> Na2S + BeO   -3.22 ± 0.11 eV
4 CsI + HfCl4 -> 4 CsCl + HfI4   1.28 ± 0.09 eV
Zn3N2 + 3 CdO -> 3 ZnO + Cd3N2   -0.36 ± 0.4 eV
3 AgI + AlCl3 -> 3 AgCl + AlI3   2.20 ± 0.07 eV
2 Y2Te3 + 3 HfI4 -> 4 YI3 + 3 HfTe2   -2.83 ± 0.8 eV

* * *

# SrBr2 polymorphs (±7 meV/atom)

1) P4_2/mnm, 114.5 Å³ per formula unit, energy above the lowest 48 meV/atom; a = 7.033 Å, c = 4.632 Å
   Sr (0.500, 0.500, 0.000): 6 Br at 3.02 Å
   Br (0.804, 0.804, 0.000): 3 Sr at 3.02 Å

2) P4/n, 94.1 Å³ per formula unit, energy above the lowest 0 meV/atom; a = 11.518 Å, c = 7.090 Å; origin choice 2
   Sr (0.087, 0.603, 0.251): 8 Br at 3.08–3.51 Å
   Sr (0.250, 0.250, 0.356): 8 Br at 3.12 Å
   Br (0.250, 0.750, 0.000): 4 Sr at 3.09 Å
   Br (0.039, 0.345, 0.127): 4 Sr at 3.10–3.51 Å
   Br (0.542, 0.661, 0.398): 4 Sr at 3.12–3.26 Å
   Br (0.250, 0.750, 0.500): 4 Sr at 3.08 Å

3) Pnma, 101.5 Å³ per formula unit, energy above the lowest 7 meV/atom; a = 11.225 Å, b = 4.688 Å, c = 7.716 Å
   Sr (0.833, 0.250, 0.640): 7 Br at 3.05–3.13 Å
   Br (0.390, 0.750, 0.116): 4 Sr at 3.12 Å
   Br (0.123, 0.250, 0.116): 3 Sr at 3.05–3.07 Å

* * *

# Lowest-energy products of mixtures of solids, 0 K

SrBr2 + Ce: no products of lower energy found
PBr3 + SiBr4: no products of lower energy found
IrTe2 + PdTe2: no products of lower energy found
RuCl3 + PaCl5: no products of lower energy found
14 Ga2Se3 + 21 Mo ⟶ 4 Mo3Ga + 24 GaSe + 9 MoSe2   -135 ± 40 kcal/mol
11 GdCl3 + 15 Dy ⟶ 11 Gd + 3 Dy5Cl11   -58 ± 18 kcal/mol
ThF4 + Tm: no products of lower energy found
BaO + Bi: no products of lower energy found

* * *

# SrBr2O6 polymorphs

A) Cc, 139.2 Å³ per formula unit, relative energy 0 meV/atom; a = 7.531 Å, b = 11.615 Å, c = 7.363 Å, β = 120.2 °
   Sr: 10 O at 2.50–3.38 Å
   Br: 3 O at 1.64–1.67 Å
   O: 1 Br at 1.64–1.67 Å, 1 to 2 Sr at 2.50–3.38 Å
B) P1, 149.5 Å³ per formula unit, relative energy 40 meV/atom; a = 4.725 Å, b = 4.871 Å, c = 7.082 Å, α = 95.0 °, β = 91.1 °, γ = 112.8 °
   Sr: 8 O at 2.54–2.69 Å
   Br: 3 O at 1.64–1.67 Å
   O: 1 Br at 1.64–1.67 Å, 1 to 2 Sr at 2.54–2.69 Å